# Relaxed crystal structures (calculated, ±5 kJ/mol per atom)

Mg14WNi
Space group P-6m2 (No. 187), 16 atoms in the conventional cell
Cell: a = 6.164 Å, c = 9.785 Å
Mg ×3 at 0.9989 0.4994 0.0000; neighbours 10 Mg at 3.04–3.09 Å, 2 Ni at 3.08 Å
Mg ×3 at 0.0040 0.5020 0.5000; neighbours 10 Mg at 3.02–3.12 Å, 2 W at 3.08 Å
Mg ×6 at 0.1568 0.8432 0.2475; neighbours 10 Mg at 2.90–3.26 Å, 1 Ni at 2.94 Å, 1 W at 2.98 Å
Mg ×2 at 0.6667 0.3333 0.2523; neighbours 12 Mg at 3.02–3.08 Å
Ni ×1 at 0.0000 0.0000 0.0000; neighbours 12 Mg at 2.94–3.08 Å
W ×1 at 0.0000 0.0000 0.5000; neighbours 12 Mg at 2.98–3.08 Å
Volume 322.0 Å³ per formula unit, formation energy 263 kJ/mol

La4C5Cl2
Space group C2/m (No. 12), 44 atoms in the conventional cell
Cell: a = 22.512 Å, b = 3.914 Å, c = 10.202 Å, β = 95.61 °
La ×4 at 0.6181 0.0000 0.8546; neighbours 6 C at 2.50–2.80 Å, 2 Cl at 2.99 Å
La ×4 at 0.6744 0.5000 0.5251; neighbours 5 C at 2.46–2.73 Å, 3 Cl at 3.01–3.12 Å
La ×4 at 0.5458 0.5000 0.1497; neighbours 5 C at 2.56–2.72 Å, 3 Cl at 3.01–3.13 Å
La ×4 at 0.7757 0.5000 0.8309; neighbours 9 C at 2.54–2.85 Å, 1 Cl at 3.40 Å
C ×4 at 0.8549 0.0000 0.9527; neighbours 1 C at 1.30 Å, 5 La at 2.56–2.85 Å
C ×4 at 0.7491 0.0000 0.6315; neighbours 1 C at 1.32 Å, 5 La at 2.46–2.84 Å
C ×4 at 0.9759 0.5000 0.0334; neighbours 1 C at 1.34 Å, 5 La at 2.50–2.72 Å
C ×4 at 0.8099 0.0000 0.0241; neighbours 1 C at 1.30 Å, 5 La at 2.54–2.83 Å
C ×4 at 0.7035 0.0000 0.7040; neighbours 1 C at 1.32 Å, 5 La at 2.58–2.78 Å
Cl ×4 at 0.6042 0.0000 0.3469; neighbours 5 La at 3.01–3.40 Å
Cl ×4 at 0.9429 0.0000 0.3346; neighbours 4 La at 2.99–3.13 Å
Volume 223.6 Å³ per formula unit, formation energy −1045 kJ/mol

Cs2TiGe3O9
Space group P6_3/m (No. 176), 30 atoms in the conventional cell
Cell: a = 7.157 Å, c = 10.361 Å
Cs ×4 at 0.6667 0.3333 0.9427; neighbours 12 O at 3.05–3.59 Å
Ti ×2 at 0.0000 0.0000 0.0000; neighbours 6 O at 1.95 Å
Ge ×6 at 0.8622 0.6310 0.2500; neighbours 4 O at 1.71–1.79 Å
O ×12 at 0.2070 0.9700 0.8926; neighbours 1 Ge at 1.71 Å, 1 Ti at 1.95 Å, 2 Cs at 3.05–3.23 Å
O ×6 at 0.0717 0.5788 0.7500; neighbours 2 Ge at 1.76–1.79 Å, 4 Cs at 3.22–3.59 Å
Volume 229.8 Å³ per formula unit, formation energy −3387 kJ/mol

LaP5Cl18O17
Space group P2_1 (No. 4), 82 atoms in the conventional cell
Cell: a = 9.925 Å, b = 17.062 Å, c = 10.307 Å, β = 90.09 °
La ×2 at 0.7238 0.2499 0.6909; neighbours 10 O at 2.50–2.80 Å, 3 Cl at 3.28–3.77 Å
P ×2 at 0.3668 0.1973 0.5589; neighbours 1 O at 1.46 Å, 3 Cl at 1.97 Å
P ×2 at 0.0995 0.9023 0.0911; neighbours 1 O at 1.46 Å, 3 Cl at 1.97 Å
P ×2 at 0.5034 0.2336 0.0040; neighbours 1 O at 1.46 Å, 3 Cl at 1.97 Å
P ×2 at 0.3353 0.5170 0.3077; neighbours 1 O at 1.47 Å, 3 Cl at 1.97 Å
P ×2 at 0.1148 0.6407 0.6078; neighbours 1 O at 1.46 Å, 3 Cl at 1.97 Å
Cl ×2 at 0.6145 0.9847 0.8693; neighbours 1 P at 1.97 Å
Cl ×2 at 0.2572 0.5690 0.6680; neighbours 1 P at 1.97 Å
Cl ×2 at 0.6110 0.2904 0.1345; neighbours 1 P at 1.97 Å
Cl ×2 at 0.8397 0.9656 0.6600; neighbours 1 P at 1.97 Å
Cl ×2 at 0.3762 0.1262 0.4086; neighbours 1 P at 1.97 Å
Cl ×2 at 0.9628 0.1698 0.8660; neighbours 4 O at 1.42–1.47 Å, 1 La at 3.28 Å
Cl ×2 at 0.9177 0.4033 0.0991; neighbours 1 P at 1.97 Å
Cl ×2 at 0.9470 0.1952 0.2350; neighbours 1 P at 1.97 Å
Cl ×2 at 0.8253 0.5058 0.8629; neighbours 1 P at 1.97 Å
Cl ×2 at 0.3190 0.2754 0.0159; neighbours 1 P at 1.97 Å
Cl ×2 at 0.9634 0.5731 0.5559; neighbours 1 P at 1.97 Å
Cl ×2 at 0.0861 0.4030 0.8415; neighbours 1 P at 1.97 Å
Cl ×2 at 0.5045 0.9185 0.2224; neighbours 4 O at 1.43–1.46 Å, 1 La at 3.77 Å
Cl ×2 at 0.4643 0.4626 0.4213; neighbours 1 P at 1.97 Å
Cl ×2 at 0.7055 0.6333 0.2980; neighbours 1 P at 1.97 Å
Cl ×2 at 0.5109 0.6265 0.9251; neighbours 1 P at 1.97 Å
Cl ×2 at 0.8156 0.3800 0.4700; neighbours 4 O at 1.42–1.47 Å, 1 La at 3.31 Å
Cl ×2 at 0.7767 0.7733 0.4816; neighbours 1 P at 1.97 Å
O ×2 at 0.8189 0.3365 0.8636; neighbours 1 P at 1.46 Å, 1 La at 2.50 Å
O ×2 at 0.5028 0.7333 0.4131; neighbours 1 P at 1.46 Å, 1 La at 2.51 Å
O ×2 at 0.0306 0.2170 0.9598; neighbours 1 Cl at 1.43 Å
O ×2 at 0.3655 0.3872 0.7476; neighbours 1 Cl at 1.43 Å
O ×2 at 0.9133 0.3644 0.3718; neighbours 1 Cl at 1.43 Å
O ×2 at 0.3330 0.6020 0.3273; neighbours 1 P at 1.47 Å, 1 La at 2.59 Å
O ×2 at 0.1260 0.8607 0.4030; neighbours 1 Cl at 1.47 Å, 1 La at 2.60 Å
O ×2 at 0.0273 0.7064 0.2622; neighbours 1 Cl at 1.47 Å, 1 La at 2.62 Å
O ×2 at 0.1602 0.6923 0.5036; neighbours 1 P at 1.46 Å, 1 La at 2.51 Å
O ×2 at 0.9831 0.5927 0.1378; neighbours 1 Cl at 1.42 Å
O ×2 at 0.2244 0.9602 0.5325; neighbours 1 Cl at 1.42 Å
O ×2 at 0.4743 0.9089 0.0872; neighbours 1 Cl at 1.43 Å
O ×2 at 0.3010 0.8296 0.5451; neighbours 1 Cl at 1.45 Å, 1 La at 2.80 Å
O ×2 at 0.1816 0.6671 0.1060; neighbours 1 Cl at 1.46 Å, 1 La at 2.69 Å
O ×2 at 0.4035 0.8775 0.2994; neighbours 1 Cl at 1.46 Å, 1 La at 2.52 Å
O ×2 at 0.5574 0.2346 0.8720; neighbours 1 P at 1.46 Å, 1 La at 2.51 Å
O ×2 at 0.4977 0.9998 0.2567; neighbours 1 Cl at 1.43 Å
Volume 872.7 Å³ per formula unit, formation energy −4084 kJ/mol


# Relaxed crystal structures (±0.03 eV per atom)

NaSmSe2O7
Space group P2_1/c (No. 14), 44 atoms in the conventional cell
Cell: a = 10.594 Å, b = 6.871 Å, c = 8.223 Å, β = 91.20 °
Na ×4; neighbours 6 O at 2.34–2.79 Å
Sm ×4; neighbours 10 O at 2.39–2.95 Å
Se ×4; neighbours 3 O at 1.67–1.72 Å
Se ×4; neighbours 4 O at 1.62–1.66 Å
O ×4; neighbours 1 Se at 1.66 Å, 2 Sm at 2.40–2.56 Å
O ×4; neighbours 1 Se at 1.72 Å, 3 Sm at 2.42–2.73 Å
O ×4; neighbours 1 Se at 1.67 Å, 2 Sm at 2.43–2.95 Å
O ×4; neighbours 1 Se at 1.70 Å, 2 Sm at 2.39–2.43 Å
O ×4; neighbours 1 Se at 1.65 Å, 1 Na at 2.34 Å, 1 Sm at 2.55 Å
O ×4; neighbours 1 Se at 1.62 Å, 2 Na at 2.46 Å
O ×4; neighbours 1 Se at 1.63 Å, 3 Na at 2.37–2.79 Å
Volume 149.6 Å³ per formula unit, formation energy -20.81 eV per formula unit

Li2MoO3
Space group P-1 (No. 2), 12 atoms in the conventional cell
Cell: a = 4.918 Å, b = 4.919 Å, c = 5.186 Å, α = 71.43 °, β = 82.05 °, γ = 62.95 °
Li ×2; neighbours 6 O at 2.00–2.24 Å
Li ×1; neighbours 6 O at 1.99–2.24 Å
Li ×1; neighbours 6 O at 2.03–2.11 Å
Mo ×2; neighbours 6 O at 1.97–2.14 Å, 1 Mo at 2.38 Å
O ×2; neighbours 2 Mo at 1.98–2.13 Å, 4 Li at 2.06–2.24 Å
O ×2; neighbours 2 Mo at 1.99–2.14 Å, 4 Li at 2.03–2.12 Å
O ×2; neighbours 2 Mo at 1.97–2.01 Å, 4 Li at 1.99–2.24 Å
Volume 53.0 Å³ per formula unit, formation energy -13.12 eV per formula unit

MoW3Te2S6
Space group P3m1 (No. 156), 12 atoms in the conventional cell
Cell: a = 3.234 Å, c = 34.888 Å
Te ×1; neighbours 3 W at 2.68 Å, 6 Te at 3.23 Å
Te ×1; neighbours 3 W at 2.68 Å, 6 Te at 3.23 Å
Mo ×1; neighbours 6 S at 2.42 Å
W ×1; neighbours 6 S at 2.42 Å
W ×1; neighbours 6 Te at 2.68 Å, 6 W at 3.23 Å
W ×1; neighbours 6 S at 2.42 Å
S ×1; neighbours 3 Mo at 2.42 Å
S ×1; neighbours 3 W at 2.42 Å
S ×1; neighbours 3 W at 2.42 Å
S ×1; neighbours 3 W at 2.42 Å
S ×1; neighbours 3 Mo at 2.42 Å
S ×1; neighbours 3 W at 2.42 Å
Volume 316.0 Å³ per formula unit, formation energy -7.67 eV per formula unit

FeRe2O6
Space group P4_2/mnm (No. 136), 18 atoms in the conventional cell
Cell: a = 4.716 Å, c = 8.471 Å
Fe ×2; neighbours 6 O at 1.88–2.01 Å
Re ×4; neighbours 6 O at 1.95–2.02 Å, 1 Re at 2.59 Å
O ×4; neighbours 1 Fe at 1.88 Å, 2 Re at 1.95 Å
O ×8; neighbours 2 Re at 1.96–2.02 Å, 1 Fe at 2.01 Å
Volume 94.2 Å³ per formula unit, formation energy -13.87 eV per formula unit
Same arrangement of atoms: CoRe2O6